Crystal structures (computed, ±5 kJ/mol per atom)

MgSm4Tm4O12
Space group Pm (No. 6), 21 atoms in the conventional cell
Cell: a = 5.656 Å, b = 8.374 Å, c = 6.248 Å, β = 90.34 °
Sm ×1 at 0.9421 0.5000 0.1401; neighbours 8 O at 2.27–3.14 Å
Sm ×1 at 0.4779 0.0000 0.4191; neighbours 8 O at 2.30–2.89 Å
Sm ×1 at 0.5388 0.5000 0.5496; neighbours 8 O at 2.42–3.17 Å
Sm ×1 at 0.0280 0.0000 0.9361; neighbours 8 O at 2.30–3.04 Å
Tm ×2 at 0.5040 0.7514 0.9842; neighbours 6 O at 2.24–2.30 Å
Tm ×2 at 0.9975 0.7737 0.4852; neighbours 6 O at 2.14–2.40 Å
Mg ×1 at 0.0632 0.5000 0.7585; neighbours 4 O at 1.85–1.98 Å
O ×1 at 0.6442 0.0000 0.0537; neighbours 2 Tm at 2.27 Å, 2 Sm at 2.30–2.47 Å
O ×2 at 0.1998 0.1705 0.1934; neighbours 2 Tm at 2.21–2.26 Å, 3 Sm at 2.35–3.14 Å
O ×2 at 0.6841 0.3024 0.3013; neighbours 2 Tm at 2.20–2.27 Å, 3 Sm at 2.42–2.89 Å
O ×1 at 0.1186 0.5000 0.4676; neighbours 1 Mg at 1.85 Å, 2 Sm at 2.27–2.43 Å, 2 Tm at 2.40 Å
O ×1 at 0.8487 0.0000 0.5714; neighbours 2 Tm at 2.14 Å, 2 Sm at 2.30–2.49 Å
O ×2 at 0.3059 0.8278 0.6900; neighbours 2 Tm at 2.20–2.24 Å, 3 Sm at 2.43–3.17 Å
O ×2 at 0.8346 0.6760 0.8022; neighbours 1 Mg at 1.98 Å, 2 Tm at 2.28–2.34 Å, 3 Sm at 2.64–3.04 Å
O ×1 at 0.3493 0.5000 0.9310; neighbours 1 Mg at 1.94 Å, 2 Tm at 2.30 Å, 2 Sm at 2.62–2.65 Å
Volume 295.9 Å³ per formula unit, formation energy -7070 kJ/mol

ErRhSn
Space group P-62m (No. 189), 9 atoms in the conventional cell
Cell: a = 7.526 Å, c = 3.675 Å
Er ×3 at 0.0000 0.5983 0.5000; neighbours 5 Rh at 2.94–3.02 Å, 6 Sn at 3.11–3.24 Å, 6 Er at 3.68–3.98 Å
Sn ×3 at 0.7345 0.7345 0.0000; neighbours 4 Rh at 2.72–2.80 Å, 6 Er at 3.11–3.24 Å, 2 Sn at 3.46 Å
Rh ×2 at 0.3333 0.6667 0.0000; neighbours 3 Sn at 2.80 Å, 6 Er at 2.94 Å
Rh ×1 at 0.0000 0.0000 0.5000; neighbours 6 Sn at 2.72 Å, 3 Er at 3.02 Å
Volume 60.1 Å³ per formula unit, formation energy -289 kJ/mol

TmFeCu
Space group Imma (No. 74), 12 atoms in the conventional cell
Cell: a = 5.028 Å, b = 5.181 Å, c = 7.414 Å
Tm ×4 at 0.0000 0.7500 0.1203; neighbours 6 Cu at 2.97–3.10 Å, 6 Fe at 3.02–3.04 Å, 4 Tm at 3.15–3.17 Å
Fe ×4 at 0.2500 0.2500 0.2500; neighbours 2 Fe at 2.51 Å, 4 Cu at 2.59 Å, 6 Tm at 3.02–3.04 Å
Cu ×4 at 0.5000 0.0000 0.0000; neighbours 4 Fe at 2.59 Å, 2 Cu at 2.59 Å, 6 Tm at 2.97–3.10 Å
Volume 48.3 Å³ per formula unit, formation energy -23 kJ/mol